Relaxed crystal structures (calculated, from a machine-learned potential, ±5 kJ/mol per atom)

### CuPtH16C4N4O11
Space group P1 (No. 1), 37 atoms in the conventional cell
Cell: a = 6.576 Å, b = 7.347 Å, c = 8.236 Å, α = 98.60 °, β = 112.37 °, γ = 102.94 °
Cu ×1 at 0.4449 0.4803 0.9973; neighbours 5 O at 1.94–2.28 Å
H ×1 at 0.6054 0.0649 0.8167; neighbours 1 N at 1.02 Å
H ×1 at 0.1964 0.8038 0.8708; neighbours 1 N at 1.02 Å
H ×1 at 0.8122 0.0320 0.2351; neighbours 1 N at 1.02 Å
H ×1 at 0.4358 0.1806 0.2078; neighbours 1 N at 1.02 Å
H ×1 at 0.5634 0.8302 0.8013; neighbours 1 N at 1.03 Å
H ×1 at 0.1973 0.9981 0.7936; neighbours 1 N at 1.02 Å
H ×1 at 0.7925 0.2160 0.1429; neighbours 1 N at 1.02 Å
H ×1 at 0.3743 0.9437 0.1932; neighbours 1 N at 1.02 Å
H ×1 at 0.1480 0.8568 0.4208; neighbours 1 O at 0.97 Å
H ×1 at 0.1216 0.6429 0.3652; neighbours 1 O at 0.97 Å
H ×1 at 0.8173 0.1427 0.5480; neighbours 1 O at 0.96 Å
H ×1 at 0.8601 0.3629 0.6001; neighbours 1 O at 0.97 Å
H ×1 at 0.6741 0.9343 0.6780; neighbours 1 N at 1.02 Å
H ×1 at 0.9636 0.8043 0.7031; neighbours 1 N at 1.03 Å
H ×1 at 0.0360 0.2289 0.3063; neighbours 1 N at 1.03 Å
H ×1 at 0.3195 0.0879 0.3329; neighbours 1 N at 1.02 Å
Pt ×1 at 0.9990 0.0170 0.0066; neighbours 4 N at 2.04–2.05 Å, 1 O at 2.15 Å
C ×1 at 0.6733 0.5584 0.3652; neighbours 2 O at 1.23–1.28 Å, 1 C at 1.54 Å
C ×1 at 0.6188 0.7428 0.3201; neighbours 2 O at 1.23–1.28 Å, 1 C at 1.54 Å
C ×1 at 0.3200 0.4492 0.6380; neighbours 2 O at 1.23–1.28 Å, 1 C at 1.54 Å
C ×1 at 0.3519 0.2547 0.6735; neighbours 2 O at 1.23–1.28 Å, 1 C at 1.54 Å
N ×1 at 0.6736 0.9547 0.8034; neighbours 3 H at 1.02 Å, 1 Pt at 2.05 Å
N ×1 at 0.0990 0.8906 0.8224; neighbours 3 H at 1.02 Å, 1 Pt at 2.05 Å
N ×1 at 0.8970 0.1349 0.1932; neighbours 3 H at 1.02 Å, 1 Pt at 2.05 Å
N ×1 at 0.3190 0.0617 0.2071; neighbours 3 H at 1.02 Å, 1 Pt at 2.04 Å
O ×1 at 0.6115 0.4184 0.2261; neighbours 1 C at 1.28 Å, 1 Cu at 1.97 Å
O ×1 at 0.5080 0.7322 0.1515; neighbours 1 C at 1.28 Å, 1 Cu at 1.94 Å
O ×1 at 0.3712 0.5800 0.7816; neighbours 1 C at 1.28 Å, 1 Cu at 1.95 Å
O ×1 at 0.4383 0.2509 0.8407; neighbours 1 C at 1.28 Å, 1 Cu at 1.94 Å
O ×1 at 0.0631 0.7437 0.3191; neighbours 2 H at 0.97 Å
O ×1 at 0.9178 0.2596 0.6418; neighbours 2 H at 0.96 Å
O ×1 at 0.7681 0.5582 0.5256; neighbours 1 C at 1.23 Å
O ×1 at 0.6844 0.8890 0.4445; neighbours 1 C at 1.23 Å
O ×1 at 0.2536 0.4660 0.4817; neighbours 1 C at 1.23 Å
O ×1 at 0.2958 0.1149 0.5455; neighbours 1 C at 1.23 Å
O ×1 at 0.1097 0.3128 0.9996; neighbours 1 Pt at 2.15 Å, 1 Cu at 2.28 Å
Volume 346.2 Å³ per formula unit, formation energy -2614 kJ/mol

### CsH2CO3
Space group P2_1/c (No. 14), 28 atoms in the conventional cell
Cell: a = 6.117 Å, b = 10.863 Å, c = 6.115 Å, β = 112.48 °
Cs ×4 at 0.8841 0.6141 0.7038; neighbours 11 O at 3.09–3.73 Å
H ×4 at 0.3370 0.6423 0.4015; neighbours 1 O at 0.97 Å
H ×4 at 0.3470 0.7385 0.5911; neighbours 1 O at 0.98 Å
C ×4 at 0.5285 0.9408 0.5787; neighbours 2 O at 1.24–1.27 Å, 1 C at 1.56 Å
O ×4 at 0.7297 0.8951 0.6396; neighbours 1 C at 1.24 Å, 4 Cs at 3.15–3.23 Å
O ×4 at 0.3611 0.8999 0.6318; neighbours 1 C at 1.27 Å, 3 Cs at 3.09–3.73 Å
O ×4 at 0.3138 0.6517 0.5495; neighbours 2 H at 0.97 Å, 4 Cs at 3.14–3.69 Å
Volume 93.9 Å³ per formula unit, formation energy -1005 kJ/mol

### Li2Cr2O7
Space group P1 (No. 1), 22 atoms in the conventional cell
Cell: a = 6.362 Å, b = 6.419 Å, c = 7.194 Å, α = 86.21 °, β = 68.59 °, γ = 83.64 °
Li ×1 at 0.0842 0.5458 0.3387; neighbours 5 O at 1.91–2.13 Å
Li ×1 at 0.7574 0.8346 0.2072; neighbours 5 O at 1.90–2.33 Å
Li ×1 at 0.5798 0.5911 0.9020; neighbours 5 O at 1.97–2.48 Å
Li ×1 at 0.0717 0.2390 0.6469; neighbours 5 O at 1.93–2.24 Å
Cr ×1 at 0.2129 0.0290 0.2111; neighbours 4 O at 1.60–1.81 Å
Cr ×1 at 0.6102 0.3721 0.3098; neighbours 4 O at 1.60–1.81 Å
Cr ×1 at 0.0846 0.7017 0.7785; neighbours 4 O at 1.63–1.67 Å
Cr ×1 at 0.5255 0.1419 0.7418; neighbours 4 O at 1.58–1.74 Å
O ×1 at 0.4406 0.9351 0.2434; neighbours 1 Cr at 1.60 Å, 1 Li at 1.97 Å
O ×1 at 0.0877 0.2152 0.3654; neighbours 1 Cr at 1.62 Å, 2 Li at 2.01–2.12 Å
O ×1 at 0.4413 0.4771 0.1993; neighbours 1 Cr at 1.62 Å, 2 Li at 2.11–2.13 Å
O ×1 at 0.7840 0.1954 0.1717; neighbours 1 Cr at 1.60 Å, 1 Li at 2.33 Å
O ×1 at 0.1217 0.9409 0.6909; neighbours 1 Cr at 1.63 Å, 1 Li at 1.93 Å
O ×1 at 0.0825 0.5457 0.6043; neighbours 1 Cr at 1.66 Å, 2 Li at 1.91–1.98 Å
O ×1 at 0.4480 0.2488 0.5455; neighbours 2 Cr at 1.74–1.81 Å, 1 Li at 2.24 Å
O ×1 at 0.0510 0.8409 0.2439; neighbours 1 Cr at 1.62 Å, 2 Li at 1.98 Å
O ×1 at 0.7467 0.5481 0.3582; neighbours 1 Cr at 1.63 Å, 2 Li at 2.07–2.10 Å
O ×1 at 0.6438 0.9130 0.6855; neighbours 1 Cr at 1.58 Å, 1 Li at 2.48 Å
O ×1 at 0.2921 0.1354 0.9586; neighbours 2 Cr at 1.72–1.81 Å
O ×1 at 0.2886 0.6147 0.8606; neighbours 1 Cr at 1.64 Å, 1 Li at 1.97 Å
O ×1 at 0.7074 0.2810 0.7699; neighbours 1 Cr at 1.61 Å, 2 Li at 2.15–2.20 Å
O ×1 at 0.8308 0.6986 0.9616; neighbours 1 Cr at 1.67 Å, 2 Li at 1.90–2.00 Å
Volume 135.9 Å³ per formula unit, formation energy -1961 kJ/mol